Crystal structures (calculated, ±5 kJ/mol per atom)

Ho2OsAu
Space group Fm-3m (No. 225), 16 atoms in the conventional cell
Cell: a = 6.881 Å
Ho ×8 at 0.2500 0.7500 0.7500
Os ×4 at 0.0000 0.0000 0.0000
Au ×4 at 0.0000 0.5000 0.0000
Volume 81.4 Å³ per formula unit, formation energy -188 kJ/mol
Same arrangement of atoms: Ta2NbMo, MgEr2Tc, MnTc2Sb, YTmIr2

LiSr3TaO6
Space group R-3c (No. 167), 66 atoms in the conventional cell
Cell: a = 9.762 Å, c = 11.139 Å
Sr ×18 at 0.0000 0.6472 0.2500
Li ×6 at 0.6667 0.3333 0.0833
Ta ×6 at 0.6667 0.3333 0.3333
O ×36 at 0.6911 0.5099 0.2291
Volume 153.2 Å³ per formula unit, formation energy -3335 kJ/mol
Same arrangement of atoms: LiSr3RuO6, Ca3CoScO6, K3NaFeCl6, Sr3MgPtO6